Relaxed crystal structure (computed, ±0.03 eV per atom)

### Li4CoMn3O8
Space group P-1 (No. 2), 16 atoms in the conventional cell
Cell: a = 2.956 Å, b = 5.009 Å, c = 9.702 Å, α = 77.49 °, β = 84.76 °, γ = 87.46 °
Li ×2; neighbours 6 O at 2.07–2.46 Å
Li ×1; neighbours 6 O at 2.07–2.20 Å
Li ×1; neighbours 6 O at 2.09–2.11 Å
Mn ×2; neighbours 6 O at 1.89–2.26 Å, 1 Mn at 2.81 Å
Mn ×1; neighbours 6 O at 1.92–2.24 Å, 2 Mn at 2.81 Å
Co ×1; neighbours 6 O at 1.93–1.96 Å
O ×2; neighbours 3 Mn at 1.92–2.26 Å, 3 Li at 2.07–2.20 Å
O ×2; neighbours 3 Mn at 1.92–2.24 Å, 3 Li at 2.08–2.09 Å
O ×2; neighbours 2 Mn at 1.89–2.19 Å, 1 Co at 1.93 Å, 3 Li at 2.09–2.11 Å
O ×2; neighbours 1 Mn at 1.93 Å, 2 Co at 1.94–1.96 Å, 3 Li at 2.07–2.46 Å
Volume 139.6 Å³ per formula unit, formation energy -33.14 eV per formula unit